Crystal structure (computed, ±5 kJ/mol per atom)

CsMg6Y
Space group Pm (No. 6), 16 atoms in the conventional cell
Cell: a = 8.146 Å, b = 3.390 Å, c = 17.462 Å, β = 90.15 °
Cs ×1 at 0.5510 0.0000 0.7595; neighbours 2 Cs at 3.39 Å, 12 Mg at 3.67–4.58 Å, 3 Y at 3.80–5.09 Å
Cs ×1 at 0.0491 0.0000 0.2598; neighbours 2 Cs at 3.39 Å, 12 Mg at 3.69–4.59 Å, 3 Y at 3.83–5.12 Å
Y ×1 at 0.4305 0.0000 0.3886; neighbours 8 Mg at 3.26–3.37 Å, 2 Y at 3.39 Å, 3 Cs at 3.83–5.12 Å
Y ×1 at 0.9260 0.0000 0.8895; neighbours 8 Mg at 3.25–3.36 Å, 2 Y at 3.39 Å, 3 Cs at 3.80–5.09 Å
Mg ×1 at 0.3529 0.0000 0.0747; neighbours 11 Mg at 3.13–3.48 Å, 1 Cs at 4.08 Å
Mg ×1 at 0.7298 0.0000 0.1093; neighbours 9 Mg at 3.09–3.39 Å, 1 Cs at 3.69 Å
Mg ×1 at 0.2614 0.5000 0.9170; neighbours 6 Mg at 3.02–3.39 Å, 2 Y at 3.25 Å, 2 Cs at 4.00 Å
Mg ×1 at 0.6207 0.5000 0.9705; neighbours 8 Mg at 3.07–3.50 Å, 2 Y at 3.33 Å, 2 Cs at 4.09 Å
Mg ×1 at 0.5292 0.5000 0.2286; neighbours 6 Mg at 3.15–3.48 Å, 2 Y at 3.37 Å, 4 Cs at 4.30–4.59 Å
Mg ×1 at 0.5192 0.5000 0.5474; neighbours 8 Mg at 3.01–3.47 Å, 2 Y at 3.33 Å, 2 Cs at 4.08 Å
Mg ×1 at 0.8559 0.0000 0.5760; neighbours 11 Mg at 3.12–3.50 Å, 1 Cs at 4.06 Å
Mg ×1 at 0.2314 0.0000 0.6107; neighbours 9 Mg at 3.09–3.39 Å, 1 Cs at 3.67 Å
Mg ×1 at 0.7657 0.5000 0.4190; neighbours 6 Mg at 3.01–3.39 Å, 2 Y at 3.26 Å, 2 Cs at 4.00 Å
Mg ×1 at 0.1263 0.5000 0.4709; neighbours 8 Mg at 3.07–3.47 Å, 2 Y at 3.33 Å, 2 Cs at 4.10 Å
Mg ×1 at 0.0324 0.5000 0.7309; neighbours 6 Mg at 3.15–3.50 Å, 2 Y at 3.36 Å, 4 Cs at 4.30–4.58 Å
Mg ×1 at 0.0184 0.5000 0.0475; neighbours 8 Mg at 3.02–3.50 Å, 2 Y at 3.32 Å, 2 Cs at 4.08 Å
Volume 241.1 Å³ per formula unit, formation energy 105 kJ/mol

* * *

Crystal structures (±0.05 eV/atom)

CsMg6Zn
Space group Amm2 (No. 38), 16 atoms in the conventional cell
Cell: a = 4.879 Å, b = 6.146 Å, c = 17.952 Å
Cs ×2 at 0.5000 0.0000 0.7100; neighbours 8 Mg at 4.03–4.34 Å, 2 Zn at 4.05 Å, 2 Cs at 4.88 Å
Mg ×4 at 0.5000 0.2561 0.9354; neighbours 1 Zn at 2.79 Å, 8 Mg at 3.00–3.15 Å, 1 Cs at 4.34 Å
Mg ×4 at 0.0000 0.7476 0.5455; neighbours 2 Zn at 2.89 Å, 6 Mg at 3.04–3.44 Å, 2 Cs at 4.13 Å
Mg ×2 at 0.0000 0.5000 0.8747; neighbours 8 Mg at 3.06–3.44 Å
Mg ×2 at 0.0000 0.0000 0.8884; neighbours 8 Mg at 3.02–3.20 Å, 2 Cs at 4.03 Å
Zn ×2 at 0.5000 0.5000 0.5633; neighbours 6 Mg at 2.79–2.89 Å, 2 Cs at 4.05 Å
Volume 269.2 Å³ per formula unit, formation energy 0.196 eV/atom

---

Cs2MnZr2Mo6O24
Space group P-1 (No. 2), 35 atoms in the conventional cell
Cell: a = 8.580 Å, b = 8.759 Å, c = 8.776 Å, α = 99.80 °, β = 99.77 °, γ = 100.20 °
Cs ×2 at 0.3502 0.3323 0.3296; neighbours 14 O at 3.10–4.05 Å
Zr ×1 at 0.0000 0.5000 0.0000; neighbours 6 O at 2.06–2.09 Å
Zr ×1 at 0.0000 0.0000 0.5000; neighbours 6 O at 2.07–2.08 Å
Mn ×1 at 0.5000 0.0000 0.0000; neighbours 6 O at 2.11–2.15 Å
Mo ×2 at 0.3048 0.2854 0.8487; neighbours 4 O at 1.71–1.80 Å
Mo ×2 at 0.8466 0.3078 0.2900; neighbours 4 O at 1.72–1.82 Å
Mo ×2 at 0.2922 0.8502 0.3007; neighbours 4 O at 1.71–1.81 Å
O ×2 at 0.2003 0.4251 0.9401; neighbours 1 Mo at 1.80 Å, 1 Zr at 2.06 Å, 1 Cs at 3.72 Å
O ×2 at 0.9359 0.1936 0.4203; neighbours 1 Mo at 1.81 Å, 1 Zr at 2.07 Å, 1 Cs at 3.81 Å
O ×2 at 0.4343 0.9456 0.2092; neighbours 1 Mo at 1.74 Å, 1 Mn at 2.11 Å, 1 Cs at 3.61 Å
O ×2 at 0.3521 0.1700 0.9872; neighbours 1 Mo at 1.75 Å, 1 Mn at 2.13 Å, 1 Cs at 3.10 Å
O ×2 at 0.9979 0.3708 0.1790; neighbours 1 Mo at 1.82 Å, 1 Zr at 2.09 Å, 1 Cs at 3.19 Å
O ×2 at 0.1743 0.9936 0.3615; neighbours 1 Mo at 1.81 Å, 1 Zr at 2.08 Å, 1 Cs at 3.16 Å
O ×2 at 0.4775 0.3828 0.8043; neighbours 1 Mo at 1.71 Å, 2 Cs at 3.17–4.05 Å
O ×2 at 0.7922 0.4681 0.3928; neighbours 1 Mo at 1.72 Å, 2 Cs at 3.29–3.68 Å
O ×2 at 0.3882 0.7915 0.4614; neighbours 1 Mo at 1.71 Å, 2 Cs at 3.12–3.93 Å
O ×2 at 0.1756 0.1575 0.6744; neighbours 1 Mo at 1.80 Å, 1 Zr at 2.07 Å, 1 Cs at 4.01 Å
O ×2 at 0.6773 0.1911 0.1570; neighbours 1 Mo at 1.74 Å, 1 Mn at 2.15 Å, 1 Cs at 3.71 Å
O ×2 at 0.1549 0.6854 0.1644; neighbours 1 Mo at 1.80 Å, 1 Zr at 2.07 Å
Volume 626.0 Å³ per formula unit, formation energy -2.358 eV/atom

---

CsMnN
Space group P2_1/m (No. 11), 12 atoms in the conventional cell
Cell: a = 6.289 Å, b = 3.769 Å, c = 12.374 Å, β = 90.14 °
Cs ×2 at 0.4785 0.2500 0.6596; neighbours 3 N at 3.06–3.29 Å
Cs ×2 at 0.0208 0.7500 0.1597; neighbours 3 N at 3.07–3.29 Å
Mn ×2 at 0.9792 0.7500 0.5671; neighbours 3 N at 1.91–2.00 Å, 2 Mn at 2.53 Å
Mn ×2 at 0.5195 0.2500 0.0672; neighbours 3 N at 1.91–2.00 Å, 2 Mn at 2.53 Å
N ×2 at 0.4737 0.2500 0.9072; neighbours 3 Mn at 1.91–2.00 Å, 3 Cs at 3.06–3.29 Å
N ×2 at 0.0282 0.7500 0.4074; neighbours 3 Mn at 1.91–2.00 Å, 3 Cs at 3.07–3.29 Å
Volume 73.3 Å³ per formula unit, formation energy -0.107 eV/atom

---

CsMnN9
Space group P2_1/c (No. 14), 44 atoms in the conventional cell
Cell: a = 6.592 Å, b = 7.141 Å, c = 15.918 Å, β = 111.38 °
Cs ×4 at 0.9350 0.1005 0.1492; neighbours 21 N at 3.11–4.12 Å
Mn ×4 at 0.5663 0.5653 0.1085; neighbours 6 N at 2.20–2.26 Å
N ×4 at 0.5031 0.3030 0.0237; neighbours 1 N at 1.20 Å, 2 Mn at 2.20–2.26 Å, 1 Cs at 3.17 Å
N ×4 at 0.3795 0.1928 0.0366; neighbours 2 N at 1.15–1.20 Å, 3 Cs at 3.50–4.01 Å
N ×4 at 0.2639 0.0858 0.0500; neighbours 1 N at 1.15 Å, 3 Cs at 3.11–4.12 Å
N ×4 at 0.6324 0.3756 0.2292; neighbours 1 N at 1.17 Å, 1 Mn at 2.26 Å, 2 Cs at 3.23–3.36 Å
N ×4 at 0.5062 0.3423 0.2635; neighbours 2 N at 1.17 Å, 3 Cs at 3.89–4.09 Å
N ×4 at 0.3802 0.3086 0.2981; neighbours 1 N at 1.18 Å, 1 Mn at 2.23 Å, 2 Cs at 3.26–3.37 Å
N ×4 at 0.9192 0.5778 0.1367; neighbours 1 N at 1.18 Å, 1 Mn at 2.20 Å, 3 Cs at 3.19–3.74 Å
N ×4 at 0.0677 0.5710 0.1123; neighbours 2 N at 1.17 Å, 3 Cs at 3.57–3.97 Å
N ×4 at 0.2156 0.5635 0.0887; neighbours 1 N at 1.17 Å, 1 Mn at 2.22 Å, 1 Cs at 4.07 Å
Volume 174.4 Å³ per formula unit, formation energy 0.246 eV/atom